# Crystal structure (computed, machine-learned potential, ±3 kJ/mol per atom)

MgPb4Fe3ClO8
Space group Pm (No. 6), 17 atoms in the conventional cell
Cell: a = 3.933 Å, b = 17.175 Å, c = 3.966 Å, β = 90.20 °
Mg ×1 at 0.0029 0.0000 0.1198; neighbours 2 Cl at 2.50 Å
Fe ×2 at 0.5063 0.7284 0.5074; neighbours 5 O at 1.90–2.13 Å
Fe ×1 at 0.4983 0.5000 0.5145; neighbours 6 O at 1.91–2.08 Å
Pb ×2 at 0.0492 0.6034 0.9627; neighbours 7 O at 2.32–3.02 Å
Pb ×2 at 0.0061 0.1663 0.0097; neighbours 4 O at 2.22–2.25 Å
Cl ×1 at 0.5051 0.0000 0.5107; neighbours 2 Mg at 2.50 Å
O ×1 at 0.9810 0.5000 0.5733; neighbours 2 Fe at 1.91–2.05 Å, 4 Pb at 2.37–3.02 Å
O ×2 at 0.4637 0.6189 0.5523; neighbours 2 Fe at 1.90–2.05 Å, 3 Pb at 2.32–2.86 Å
O ×2 at 0.5038 0.7722 0.0106; neighbours 2 Fe at 2.11–2.13 Å, 2 Pb at 2.22–2.24 Å
O ×2 at 0.0049 0.2267 0.5134; neighbours 2 Fe at 2.11 Å, 2 Pb at 2.22–2.25 Å
O ×1 at 0.4441 0.5000 0.0349; neighbours 2 Fe at 1.91–2.08 Å, 4 Pb at 2.38–2.98 Å
Volume 267.9 Å³ per formula unit, formation energy -2094 kJ/mol

Sr4MgFe2Cl2O6
Space group Cm (No. 8), 30 atoms in the conventional cell
Cell: a = 31.411 Å, b = 3.907 Å, c = 3.889 Å, β = 94.61 °
Sr ×2 at 0.0014 0.5000 0.5607
Sr ×2 at 0.1630 0.0000 0.3692
Sr ×2 at 0.7486 0.0000 0.9025
Sr ×2 at 0.8601 0.0000 0.9738
Mg ×2 at 0.0617 0.0000 0.1297
Fe ×2 at 0.1045 0.5000 0.8012
Fe ×2 at 0.7990 0.5000 0.4341
Cl ×2 at 0.9676 0.0000 0.0426
Cl ×2 at 0.8998 0.5000 0.4996
O ×2 at 0.0476 0.5000 0.0811
O ×2 at 0.7371 0.5000 0.3919
O ×2 at 0.8092 0.0000 0.4409
O ×2 at 0.0763 0.0000 0.6351
O ×2 at 0.8095 0.5000 0.9408
O ×2 at 0.1646 0.5000 0.8245
Volume 237.9 Å³ per formula unit, formation energy -3614 kJ/mol